# Lowest-energy products of mixtures of solids, 0 K (computed, from a machine-learned potential)

In2S3 + OsS2: no products of lower energy found

20 PbF2 + 10 Ti -> 15 Pb + 7 TiF3 + Pb5Ti3F19
Formation energies (kJ/mol): PbF2 −672.0; Ti 0.0; Pb 0.0; TiF3 −1386.1; Pb5Ti3F19 −7556.5.
ΔE = 15×(0.0) + 7×(−1386.1) + 1×(−7556.5) − 20×(−672.0) − 10×(0.0) ≈ −3819 ± 80 kJ/mol

3 GeSe + 2 Sc -> 3 Ge + Sc2Se3
Formation energies (kJ/mol): GeSe −46.8; Sc 0.0; Ge 0.0; Sc2Se3 −950.3.
ΔE = 3×(0.0) + 1×(−950.3) − 3×(−46.8) − 2×(0.0) ≈ −810 ± 30 kJ/mol

HfTe2 + Gd2Te3: no products of lower energy found

Tl2Te + PuTe2: no products of lower energy found

LuF3 + Cd: no products of lower energy found

In2S3 + 3 Y2S3 → 2 Y3InS6   -0.14 ± 0.5 eV
MnF2 + Tl: no products of lower energy found
BaCl2 + ZrCl4: no products of lower energy found
CoF2 + 2 Sn → CoSn + SnF2   -0.40 ± 0.1 eV

In2S3 + 2 Dy = 2 In + Dy2S3   −8.28 ± 0.2 eV
NiF2 + YF3: no products of lower energy found
SrF2 + Tm: no products of lower energy found
CaTe + W: no products of lower energy found
In2S3 + ZnS = ZnIn2S4   −0.05 ± 0.16 eV
3 PbS2 + Ho2S3 = 3 S + 2 PbS + PbHo2S4   −0.24 ± 0.5 eV
Cs2Te + Be: no products of lower energy found
PbSe + W: no products of lower energy found